## Relaxed crystal structure (computed, machine-learned potential, ±1.2 kcal/mol per atom)

Pr3Co3Ga
Space group Cmcm (No. 63), 28 atoms in the conventional cell
Cell: a = 4.164 Å, b = 10.202 Å, c = 13.248 Å
Pr ×8 at 0.0000 0.2093 0.8966
Pr ×4 at 0.0000 0.4973 0.7500
Ga ×4 at 0.0000 0.5000 0.0000
Co ×8 at 0.5000 0.4219 0.9106
Co ×4 at 0.5000 0.3038 0.7500
Volume 140.7 Å³ per formula unit, formation energy -44 kcal/mol